## Relaxed crystal structure (computed, ±0.03 eV per atom)

### Sb3IO4
Space group Pna2_1 (No. 33), 64 atoms in the conventional cell
Cell: a = 18.736 Å, b = 4.503 Å, c = 15.529 Å
Sb ×4 at 0.5415 0.6575 0.1788; neighbours 3 O at 1.97–2.07 Å, 1 I at 3.32 Å
Sb ×4 at 0.8727 0.1386 0.0595; neighbours 4 O at 1.95–2.27 Å
Sb ×4 at 0.7094 0.1648 0.1461; neighbours 3 O at 1.97–2.08 Å
Sb ×4 at 0.5102 0.1694 0.3428; neighbours 3 O at 1.97–2.03 Å
Sb ×4 at 0.7592 0.1785 0.4820; neighbours 3 O at 1.97–2.04 Å
Sb ×4 at 0.6216 0.3706 0.7656; neighbours 4 O at 1.95–2.27 Å
I ×4 at 0.5717 0.2644 0.0015; neighbours 1 Sb at 3.32 Å
I ×4 at 0.6795 0.7564 0.3225
O ×4 at 0.5457 0.2502 0.2248; neighbours 2 Sb at 1.97 Å
O ×4 at 0.5068 0.2461 0.7957; neighbours 3 Sb at 2.03–2.27 Å
O ×4 at 0.6597 0.2566 0.5158; neighbours 2 Sb at 1.95–1.97 Å
O ×4 at 0.9109 0.2546 0.3078; neighbours 2 Sb at 1.95–1.97 Å
O ×4 at 0.7944 0.2579 0.6001; neighbours 2 Sb at 1.97–1.98 Å
O ×4 at 0.7581 0.2632 0.0295; neighbours 3 Sb at 2.04–2.27 Å
O ×4 at 0.8162 0.1302 0.1729; neighbours 3 Sb at 2.05–2.19 Å
O ×4 at 0.5653 0.3766 0.6521; neighbours 3 Sb at 2.05–2.19 Å
Volume 163.8 Å³ per formula unit, formation energy -10.47 eV per formula unit

---

### Na5Co2O5
Space group C2/c (No. 15), 96 atoms in the conventional cell
Cell: a = 14.857 Å, b = 8.036 Å, c = 11.361 Å, β = 105.04 °
Na ×8 at 0.3369 0.6664 0.4621
Na ×8 at 0.4881 0.1099 0.8762
Na ×8 at 0.1060 0.0947 0.3110
Na ×8 at 0.3009 0.9062 0.9834
Na ×8 at 0.3948 0.8290 0.7113
Co ×8 at 0.4505 0.6344 0.9429
Co ×8 at 0.2347 0.6217 0.7689
O ×8 at 0.4960 0.8209 0.5903
O ×8 at 0.3249 0.6322 0.9297
O ×8 at 0.2221 0.1296 0.8652
O ×8 at 0.1253 0.3884 0.3081
O ×8 at 0.4787 0.5822 0.3911
Volume 163.8 Å³ per formula unit, formation energy -17.80 eV per formula unit